Crystal structures (calculated, ±0.04 eV per atom)

### ErU2S3O2
Space group I4/mmm (No. 139), 16 atoms in the conventional cell
Cell: a = 3.808 Å, c = 20.777 Å
Er ×2 at 0.0000 0.0000 0.5000
U ×4 at 0.0000 0.0000 0.8143
S ×4 at 0.0000 0.0000 0.6282
S ×2 at 0.0000 0.0000 0.0000
O ×4 at 0.5000 0.0000 0.7500
Volume 150.6 Å³ per formula unit, formation energy -22.33 eV per formula unit

### Pb2Tm2O7
Space group Fd-3m (No. 227), 88 atoms in the conventional cell, origin choice 2
Cell: a = 10.533 Å
Tm ×16 at 0.2500 0.2500 0.5000
Pb ×16 at 0.0000 0.5000 0.5000
O ×48 at 0.3489 0.6250 0.6250
O ×8 at 0.6250 0.6250 0.6250
Volume 146.1 Å³ per formula unit, formation energy -25.77 eV per formula unit

### Na5TbW4O16
Space group I4_1/a (No. 88), 104 atoms in the conventional cell, origin choice 2
Cell: a = 11.420 Å, c = 11.256 Å
Na ×16 at 0.3803 0.5449 0.8447
Na ×4 at 0.5000 0.7500 0.1250
Tb ×4 at 0.5000 0.7500 0.6250
W ×16 at 0.3171 0.8434 0.8864
O ×16 at 0.6788 0.3315 0.3083
O ×16 at 0.4394 0.8649 0.7891
O ×16 at 0.3519 0.7197 0.9752
O ×16 at 0.3165 0.4655 0.0189
Volume 367.0 Å³ per formula unit, formation energy -64.42 eV per formula unit